## Crystal structures (computed, ±6 kJ/mol per atom)

KTh3
Space group P6_3/mmc (No. 194), 8 atoms in the conventional cell
Cell: a = 7.441 Å, c = 5.931 Å
K ×2 at 0.3333 0.6667 0.7500; neighbours 12 Th at 3.72 Å
Th ×6 at 0.1572 0.3145 0.2500; neighbours 10 Th at 3.51–5.02 Å, 4 K at 3.72 Å
Volume 142.2 Å³ per formula unit, formation energy 249 kJ/mol

K3Th
Space group Pm-3m (No. 221), 4 atoms in the conventional cell
Cell: a = 5.956 Å
K ×3 at 0.5000 0.0000 0.0000; neighbours 4 Th at 4.21 Å, 8 K at 4.21 Å
Th ×1 at 0.5000 0.5000 0.5000; neighbours 12 K at 4.21 Å
Volume 211.3 Å³ per formula unit, formation energy 348 kJ/mol
Same arrangement of atoms: CrPd3, RbYb3, NaHo3, AuBi3

K3Ti
Space group I4/mmm (No. 139), 8 atoms in the conventional cell
Cell: a = 6.070 Å, c = 11.271 Å
K ×4 at 0.0000 0.5000 0.2500; neighbours 8 K at 4.14–4.29 Å, 4 Ti at 4.14 Å
K ×2 at 0.0000 0.0000 0.5000; neighbours 8 K at 4.14 Å, 4 Ti at 4.29 Å
Ti ×2 at 0.0000 0.0000 0.0000; neighbours 12 K at 4.14–4.29 Å
Volume 207.7 Å³ per formula unit, formation energy 339 kJ/mol
Same arrangement of atoms: MgYb3, Rh3Pb, Ag3P, Li3Ag

K3Ti
Space group P6_3/mmc (No. 194), 8 atoms in the conventional cell
Cell: a = 8.388 Å, c = 6.772 Å
K ×6 at 0.3501 0.1751 0.7500; neighbours 8 K at 3.98–4.41 Å, 4 Ti at 4.09–4.20 Å
Ti ×2 at 0.6667 0.3333 0.2500; neighbours 12 K at 4.09–4.20 Å
Volume 206.3 Å³ per formula unit, formation energy 341 kJ/mol
Same arrangement of atoms: CdSn3, K3Ho, YPu3, Nd3Sm